Mixtures of solids and their lowest-energy products at 0 K (calculated, machine-learned potential)

6 GeF2 + 2 PdF2 → Ge3F8 + 2 GeF4 + Pd2Ge   -168 ± 4 kcal/mol
Sb2Se3 + ZrSe2: no products of lower energy found
5 CrTe3 + 7 PtTe → Cr5Te8 + 7 PtTe2   -90 ± 20 kcal/mol
ScBr3 + FeBr3: no products of lower energy found
SrSe + Sb2Se3: no products of lower energy found
Ce2O3 + Ir: no products of lower energy found